Relaxed crystal structures (computed, from a machine-learned potential, ±1.2 kcal/mol per atom)

NaLaS2
Space group R-3m (No. 166), 12 atoms in the conventional cell
Cell: a = 4.193 Å, c = 19.745 Å
Na ×3; neighbours 6 S at 2.97 Å
La ×3; neighbours 6 S at 2.89 Å
S ×6; neighbours 3 La at 2.89 Å, 3 Na at 2.97 Å
Volume 100.2 Å³ per formula unit, formation energy -194 kcal/mol
Same arrangement of atoms: NaTmS2, NbVN2, InGeTe2, SnPbTe2

Rb4Zn7As7
Space group Cmcm (No. 63), 72 atoms in the conventional cell
Cell: a = 4.106 Å, b = 24.855 Å, c = 17.543 Å
Rb ×8; neighbours 6 As at 3.42–3.56 Å, 4 Zn at 3.82–3.88 Å, 5 Rb at 3.99–4.69 Å
Rb ×4; neighbours 6 As at 3.37 Å, 8 Zn at 3.73–3.91 Å, 4 Rb at 4.11–4.27 Å
Rb ×4; neighbours 8 As at 3.51–3.82 Å, 6 Zn at 3.98–4.13 Å, 4 Rb at 3.99–4.11 Å
Zn ×8; neighbours 4 As at 2.53–2.79 Å, 4 Zn at 2.90–3.03 Å, 4 Rb at 3.73–4.13 Å
Zn ×8; neighbours 4 As at 2.55–2.62 Å, 4 Zn at 2.87–2.90 Å, 4 Rb at 3.79–3.88 Å
Zn ×8; neighbours 4 As at 2.44–2.71 Å, 5 Zn at 2.99–3.03 Å, 3 Rb at 3.91–3.98 Å
Zn ×4; neighbours 5 As at 2.50–2.60 Å, 4 Zn at 2.99 Å
As ×8; neighbours 1 As at 2.51 Å, 3 Zn at 2.56–2.60 Å, 4 Rb at 3.56–3.82 Å
As ×8; neighbours 4 Zn at 2.53–2.56 Å, 4 Rb at 3.37–3.42 Å
As ×8; neighbours 4 Zn at 2.44–2.62 Å, 4 Rb at 3.44–3.51 Å
As ×4; neighbours 7 Zn at 2.50–2.79 Å, 2 Rb at 3.37 Å
Volume 447.6 Å³ per formula unit, formation energy -187 kcal/mol

MgFe6Sb10I6O18
Space group P1 (No. 1), 41 atoms in the conventional cell
Cell: a = 7.902 Å, b = 9.098 Å, c = 12.158 Å, α = 80.71 °, β = 85.21 °, γ = 69.53 °
Mg ×1; neighbours 3 I at 2.69–2.85 Å
Fe ×1; neighbours 3 O at 1.93–2.10 Å, 2 I at 2.98–3.03 Å
Fe ×1; neighbours 4 O at 1.92–2.17 Å, 1 I at 3.06 Å
Fe ×1; neighbours 4 O at 1.99–2.11 Å, 1 I at 3.11 Å
Fe ×1; neighbours 4 O at 2.02–2.15 Å, 2 I at 3.02–3.38 Å
Fe ×1; neighbours 5 O at 1.98–2.27 Å, 1 I at 2.92 Å
Fe ×1; neighbours 5 O at 2.06–2.19 Å, 1 I at 3.02 Å
Sb ×1; neighbours 3 O at 1.92–2.03 Å
Sb ×1; neighbours 2 O at 2.04–2.12 Å
Sb ×1; neighbours 4 O at 2.07–2.25 Å
Sb ×1; neighbours 4 O at 2.00–2.19 Å
Sb ×1; neighbours 3 O at 1.98–2.05 Å, 1 I at 3.30 Å
Sb ×1; neighbours 3 O at 1.97–2.03 Å, 1 I at 3.31 Å
Sb ×1; neighbours 4 O at 2.00–2.32 Å
Sb ×1; neighbours 4 O at 2.00–2.21 Å
Sb ×1; neighbours 3 O at 1.97–2.00 Å
Sb ×1; neighbours 3 O at 1.97–2.01 Å, 1 I at 3.30 Å
I ×1; neighbours 2 Fe at 2.92–3.02 Å
I ×1; neighbours 2 Fe at 3.02–3.11 Å, 2 Sb at 3.30–3.31 Å
I ×1; neighbours 1 Mg at 2.85 Å, 1 Fe at 3.03 Å
I ×1; neighbours 1 Mg at 2.76 Å, 2 Fe at 3.06–3.38 Å, 1 Sb at 3.30 Å
I ×1; neighbours 1 Fe at 2.98 Å
I ×1; neighbours 1 Mg at 2.69 Å
O ×1; neighbours 1 Sb at 2.00 Å, 3 Fe at 2.06–2.11 Å
O ×1; neighbours 1 Sb at 2.00 Å, 3 Fe at 2.04–2.14 Å
O ×1; neighbours 1 Fe at 1.99 Å, 2 Sb at 2.03–2.12 Å
O ×1; neighbours 1 Fe at 1.92 Å, 1 Sb at 1.92 Å
O ×1; neighbours 1 Sb at 1.99 Å, 3 Fe at 2.08–2.27 Å
O ×1; neighbours 1 Sb at 1.98 Å, 3 Fe at 2.10–2.15 Å
O ×1; neighbours 2 Sb at 1.98–2.32 Å, 2 Fe at 2.13–2.26 Å
O ×1; neighbours 2 Sb at 2.03–2.21 Å, 2 Fe at 2.19–2.25 Å
O ×1; neighbours 1 Fe at 2.02 Å, 2 Sb at 2.04–2.05 Å
O ×1; neighbours 1 Fe at 1.99 Å, 2 Sb at 2.02–2.07 Å
O ×1; neighbours 2 Sb at 2.00–2.11 Å, 1 Fe at 2.04 Å
O ×1; neighbours 1 Fe at 1.93 Å, 2 Sb at 1.97–2.18 Å
O ×1; neighbours 3 Sb at 2.00–2.25 Å
O ×1; neighbours 3 Sb at 1.97–2.19 Å
O ×1; neighbours 2 Sb at 2.01–2.04 Å, 1 Fe at 2.17 Å
O ×1; neighbours 2 Sb at 1.96 Å
O ×1; neighbours 2 Sb at 2.00 Å, 1 Fe at 2.06 Å
O ×1; neighbours 1 Fe at 1.98 Å, 2 Sb at 2.00–2.07 Å
Volume 807.8 Å³ per formula unit, formation energy -1175 kcal/mol

* * *

Relaxed crystal structures (±0.05 eV/atom)

K3VS2O10
Space group P2_1 (No. 4), 32 atoms in the conventional cell
Cell: a = 7.305 Å, b = 7.152 Å, c = 9.946 Å, β = 104.47 °
K ×2 at 0.5854 0.6152 0.4144; neighbours 8 O at 2.66–3.02 Å
K ×2 at 0.9898 0.3509 0.2696; neighbours 7 O at 2.68–2.88 Å
K ×2 at 0.7157 0.9149 0.0518; neighbours 9 O at 2.77–3.30 Å
V ×2 at 0.7492 0.3404 0.8522; neighbours 6 O at 1.63–2.38 Å
S ×2 at 0.9481 0.3160 0.6539; neighbours 4 O at 1.44–1.54 Å
S ×2 at 0.5349 0.6525 0.7488; neighbours 4 O at 1.45–1.54 Å
O ×2 at 0.6718 0.5942 0.8871; neighbours 1 S at 1.54 Å, 1 V at 1.96 Å, 2 K at 2.79–3.30 Å
O ×2 at 0.5266 0.4817 0.6639; neighbours 1 S at 1.48 Å, 1 V at 2.38 Å, 2 K at 2.79 Å
O ×2 at 0.9427 0.4836 0.7415; neighbours 1 S at 1.49 Å, 1 V at 2.25 Å, 2 K at 2.68–2.85 Å
O ×2 at 0.8072 0.1881 0.7013; neighbours 1 S at 1.54 Å, 1 V at 1.98 Å, 2 K at 2.81–2.86 Å
O ×2 at 0.8811 0.3555 0.5078; neighbours 1 S at 1.44 Å, 2 K at 2.68–2.82 Å
O ×2 at 0.0777 0.8040 0.0117; neighbours 1 V at 1.63 Å, 3 K at 2.74–3.30 Å
O ×2 at 0.6184 0.8072 0.6902; neighbours 1 S at 1.45 Å, 3 K at 2.72–3.02 Å
O ×2 at 0.3570 0.7007 0.7786; neighbours 1 S at 1.45 Å, 2 K at 2.68–2.78 Å
O ×2 at 0.1319 0.2261 0.6917; neighbours 1 S at 1.45 Å, 3 K at 2.66–2.88 Å
O ×2 at 0.5772 0.2074 0.8735; neighbours 1 V at 1.63 Å, 3 K at 2.77–2.89 Å
Volume 251.6 Å³ per formula unit, formation energy -2.110 eV/atom

In2P2O7
Space group P2_1/c (No. 14), 44 atoms in the conventional cell
Cell: a = 7.493 Å, b = 10.406 Å, c = 8.455 Å, β = 106.00 °
In ×4 at 0.8287 0.6825 0.4406; neighbours 4 O at 2.74–2.92 Å
In ×4 at 0.2373 0.5999 0.2593; neighbours 6 O at 2.09–2.15 Å
P ×4 at 0.4388 0.6373 0.6899; neighbours 4 O at 1.51–1.61 Å
P ×4 at 0.1340 0.5958 0.8264; neighbours 4 O at 1.49–1.60 Å
O ×4 at 0.3151 0.6077 0.5206; neighbours 1 P at 1.51 Å, 1 In at 2.13 Å
O ×4 at 0.6308 0.5793 0.7283; neighbours 1 P at 1.51 Å, 1 In at 2.10 Å
O ×4 at 0.3406 0.5688 0.8153; neighbours 2 P at 1.60 Å
O ×4 at 0.0759 0.7278 0.7508; neighbours 1 P at 1.53 Å, 3 In at 2.15–2.92 Å
O ×4 at 0.1376 0.9101 0.5032; neighbours 1 P at 1.49 Å, 1 In at 2.09 Å
O ×4 at 0.4557 0.7793 0.7335; neighbours 1 P at 1.52 Å, 2 In at 2.12–2.89 Å
O ×4 at 0.9876 0.9927 0.7790; neighbours 1 P at 1.53 Å, 2 In at 2.15–2.74 Å
Volume 158.4 Å³ per formula unit, formation energy -2.234 eV/atom

MgMnSb4O12
Space group P1 (No. 1), 18 atoms in the conventional cell
Cell: a = 5.175 Å, b = 5.323 Å, c = 7.519 Å, α = 92.96 °, β = 90.16 °, γ = 90.02 °
Mg ×1 at 0.5039 0.9516 0.2697; neighbours 6 O at 2.01–2.26 Å
Mn ×1 at 0.9945 0.4858 0.2512; neighbours 6 O at 2.03–2.50 Å
Sb ×1 at 0.9988 0.0083 0.9777; neighbours 6 O at 1.91–2.08 Å
Sb ×1 at 0.5026 0.5242 0.5074; neighbours 6 O at 1.88–2.06 Å
Sb ×1 at 0.9996 0.0305 0.5059; neighbours 6 O at 1.88–2.06 Å
Sb ×1 at 0.5010 0.5079 0.9766; neighbours 6 O at 1.91–2.08 Å
O ×1 at 0.3054 0.2245 0.4173; neighbours 2 Sb at 1.98–2.02 Å, 1 Mg at 2.06 Å, 1 Mn at 2.50 Å
O ×1 at 0.1277 0.0142 0.7397; neighbours 2 Sb at 1.88–1.91 Å
O ×1 at 0.3023 0.8157 0.0577; neighbours 2 Sb at 1.98–2.00 Å, 1 Mg at 2.01 Å
O ×1 at 0.2067 0.7341 0.4196; neighbours 2 Sb at 1.99–2.03 Å, 1 Mn at 2.09 Å, 1 Mg at 2.26 Å
O ×1 at 0.8225 0.6883 0.9503; neighbours 2 Sb at 1.93 Å
O ×1 at 0.3700 0.5191 0.7396; neighbours 2 Sb at 1.88–1.91 Å
O ×1 at 0.6018 0.5492 0.2442; neighbours 2 Sb at 2.06–2.08 Å, 1 Mn at 2.06 Å, 1 Mg at 2.20 Å
O ×1 at 0.2022 0.3118 0.0522; neighbours 2 Sb at 1.97–1.98 Å, 1 Mn at 2.03 Å
O ×1 at 0.8342 0.3609 0.5297; neighbours 2 Sb at 1.93–1.96 Å, 1 Mn at 2.38 Å
O ×1 at 0.6829 0.1928 0.9418; neighbours 2 Sb at 1.93 Å
O ×1 at 0.8844 0.0426 0.2433; neighbours 1 Mg at 2.04 Å, 2 Sb at 2.06–2.08 Å, 1 Mn at 2.42 Å
O ×1 at 0.6714 0.8565 0.5251; neighbours 2 Sb at 1.94–1.97 Å, 1 Mg at 2.19 Å
Volume 206.8 Å³ per formula unit, formation energy -1.801 eV/atom

NbZn16
Space group Cmcm (No. 63), 68 atoms in the conventional cell
Cell: a = 7.721 Å, b = 11.316 Å, c = 11.586 Å
Nb ×4 at 0.0000 0.4529 0.2500; neighbours 15 Zn at 2.75–2.95 Å
Zn ×16 at 0.2072 0.9454 0.8667; neighbours 10 Zn at 2.60–3.02 Å, 1 Nb at 2.87 Å
Zn ×16 at 0.1682 0.3125 0.4299; neighbours 11 Zn at 2.50–3.02 Å, 1 Nb at 2.92 Å
Zn ×8 at 0.0000 0.8826 0.4675; neighbours 12 Zn at 2.60–2.83 Å
Zn ×8 at 0.8367 0.1418 0.7500; neighbours 9 Zn at 2.51–2.83 Å, 1 Nb at 2.81 Å
Zn ×8 at 0.0000 0.3223 0.8598; neighbours 9 Zn at 2.54–2.76 Å, 1 Nb at 2.84 Å
Zn ×4 at 0.5000 0.0000 0.5000; neighbours 10 Zn at 2.58–2.81 Å, 2 Nb at 2.95 Å
Zn ×4 at 0.0000 0.2100 0.2500; neighbours 8 Zn at 2.72–2.74 Å, 1 Nb at 2.75 Å
Volume 253.1 Å³ per formula unit, formation energy -0.041 eV/atom